Relaxed crystal structures (computed, ±0.05 eV/atom)

### Ta2VRe
Space group Fm-3m (No. 225), 16 atoms in the conventional cell
Cell: a = 6.333 Å
Ta ×8 at 0.7500 0.2500 0.7500; neighbours 4 V at 2.74 Å, 4 Re at 2.74 Å, 6 Ta at 3.17 Å
V ×4 at 0.0000 0.5000 0.5000; neighbours 8 Ta at 2.74 Å, 6 Re at 3.17 Å
Re ×4 at 0.0000 0.5000 0.0000; neighbours 8 Ta at 2.74 Å, 6 V at 3.17 Å
Volume 63.5 Å³ per formula unit, formation energy -0.277 eV/atom

### TaVRe2
Space group P4/mmm (No. 123), 4 atoms in the conventional cell
Cell: a = 4.392 Å, c = 3.115 Å
Ta ×1 at 0.0000 0.0000 0.0000; neighbours 8 Re at 2.69 Å, 4 V at 3.11 Å, 2 Ta at 3.12 Å
V ×1 at 0.5000 0.5000 0.0000; neighbours 8 Re at 2.69 Å, 4 Ta at 3.11 Å, 2 V at 3.12 Å
Re ×2 at 0.0000 0.5000 0.5000; neighbours 4 V at 2.69 Å, 4 Ta at 2.69 Å, 6 Re at 3.11 Å
Volume 60.1 Å³ per formula unit, formation energy -0.354 eV/atom

### TaW2Re
Space group P4/mmm (No. 123), 4 atoms in the conventional cell
Cell: a = 4.483 Å, c = 3.166 Å
Ta ×1 at 0.0000 0.0000 0.0000; neighbours 8 W at 2.74 Å, 2 Ta at 3.17 Å, 4 Re at 3.17 Å
Re ×1 at 0.5000 0.5000 0.0000; neighbours 8 W at 2.74 Å, 2 Re at 3.17 Å, 4 Ta at 3.17 Å
W ×2 at 0.5000 0.0000 0.5000; neighbours 4 Re at 2.74 Å, 4 Ta at 2.74 Å, 6 W at 3.17 Å
Volume 63.6 Å³ per formula unit, formation energy -0.104 eV/atom

### Ta2WRe
Space group Fm-3m (No. 225), 16 atoms in the conventional cell
Cell: a = 6.393 Å
Ta ×8 at 0.7500 0.2500 0.2500; neighbours 4 W at 2.77 Å, 4 Re at 2.77 Å, 6 Ta at 3.20 Å
Re ×4 at 0.0000 0.5000 0.5000; neighbours 8 Ta at 2.77 Å, 6 W at 3.20 Å
W ×4 at 0.5000 0.0000 0.0000; neighbours 8 Ta at 2.77 Å, 6 Re at 3.20 Å
Volume 65.3 Å³ per formula unit, formation energy -0.301 eV/atom

### ZrTaRe2
Space group P4/mmm (No. 123), 4 atoms in the conventional cell
Cell: a = 4.563 Å, c = 3.219 Å
Zr ×1 at 0.5000 0.5000 0.5000; neighbours 8 Re at 2.79 Å, 2 Zr at 3.22 Å, 4 Ta at 3.23 Å
Ta ×1 at 0.0000 0.0000 0.5000; neighbours 8 Re at 2.79 Å, 2 Ta at 3.22 Å, 4 Zr at 3.23 Å
Re ×2 at 0.0000 0.5000 0.0000; neighbours 4 Zr at 2.79 Å, 4 Ta at 2.79 Å, 6 Re at 3.22 Å
Volume 67.0 Å³ per formula unit, formation energy -0.330 eV/atom

### TcRe
Space group P-6m2 (No. 187), 2 atoms in the conventional cell
Cell: a = 2.747 Å, c = 4.413 Å
Re ×1 at 0.3333 0.6667 0.5000; neighbours 6 Tc at 2.72 Å, 6 Re at 2.75 Å
Tc ×1 at 0.0000 0.0000 0.0000; neighbours 6 Re at 2.72 Å, 6 Tc at 2.75 Å
Volume 28.8 Å³ per formula unit, formation energy 0.005 eV/atom

### Tc3Re
Space group P6_3/mmc (No. 194), 8 atoms in the conventional cell
Cell: a = 5.488 Å, c = 4.390 Å
Re ×2 at 0.6667 0.3333 0.2500; neighbours 12 Tc at 2.70–2.74 Å
Tc ×6 at 0.3342 0.1671 0.7500; neighbours 4 Re at 2.70–2.74 Å, 8 Tc at 2.71–2.75 Å
Volume 57.2 Å³ per formula unit, formation energy 0.011 eV/atom

### TiTc2Re
Space group Fm-3m (No. 225), 16 atoms in the conventional cell
Cell: a = 6.152 Å
Ti ×4 at 0.5000 0.5000 0.5000; neighbours 8 Tc at 2.66 Å, 6 Re at 3.08 Å
Re ×4 at 0.0000 0.0000 0.0000; neighbours 8 Tc at 2.66 Å, 6 Ti at 3.08 Å
Tc ×8 at 0.7500 0.2500 0.7500; neighbours 4 Re at 2.66 Å, 4 Ti at 2.66 Å, 6 Tc at 3.08 Å
Volume 58.2 Å³ per formula unit, formation energy -0.270 eV/atom

* * *

Relaxed crystal structures (±0.07 eV per atom)

### TmTc2Re
Space group Fm-3m (No. 225), 16 atoms in the conventional cell
Cell: a = 6.362 Å
Tm ×4 at 0.0000 0.0000 0.0000; neighbours 8 Tc at 2.75 Å, 6 Re at 3.18 Å, 12 Tm at 4.50 Å
Re ×4 at 0.5000 0.5000 0.5000; neighbours 8 Tc at 2.75 Å, 6 Tm at 3.18 Å
Tc ×8 at 0.2500 0.7500 0.2500; neighbours 4 Tm at 2.75 Å, 4 Re at 2.75 Å, 6 Tc at 3.18 Å
Volume 64.4 Å³ per formula unit, formation energy 0.05 eV per formula unit
Same arrangement of atoms: TmLuRu2, PaTc2Si, DyLuRh2, HfFe2Sn

---

### V2TcRe
Space group Fm-3m (No. 225), 16 atoms in the conventional cell
Cell: a = 6.035 Å
V ×8 at 0.7500 0.7500 0.2500; neighbours 4 Tc at 2.61 Å, 4 Re at 2.61 Å, 6 V at 3.02 Å
Re ×4 at 0.5000 0.5000 0.5000; neighbours 8 V at 2.61 Å, 6 Tc at 3.02 Å
Tc ×4 at 0.0000 0.0000 0.0000; neighbours 8 V at 2.61 Å, 6 Re at 3.02 Å
Volume 55.0 Å³ per formula unit, formation energy -1.50 eV per formula unit
Same arrangement of atoms: MgPd2Pb, LiPtHg2, TiAu2In, LiZr2Ir

---

### Zr2TcRe
Space group P4/mmm (No. 123), 4 atoms in the conventional cell
Cell: a = 4.630 Å, c = 3.269 Å
Zr ×2 at 0.0000 0.5000 0.5000; neighbours 4 Re at 2.83 Å, 4 Tc at 2.83 Å, 6 Zr at 3.27 Å
Re ×1 at 0.5000 0.5000 0.0000; neighbours 8 Zr at 2.83 Å, 2 Re at 3.27 Å, 4 Tc at 3.27 Å
Tc ×1 at 0.0000 0.0000 0.0000; neighbours 8 Zr at 2.83 Å, 2 Tc at 3.27 Å, 4 Re at 3.27 Å
Volume 70.1 Å³ per formula unit, formation energy -1.13 eV per formula unit
Same arrangement of atoms: LiCoZn2, Zr2TcFe, Zr2MoPt, VOs2Ga

---

### Re2Te5
Space group Pbca (No. 61), 84 atoms in the conventional cell
Cell: a = 12.973 Å, b = 14.244 Å, c = 13.010 Å
Re ×8 at 0.0586 0.8866 0.0485; neighbours 4 Re at 2.67 Å, 5 Te at 2.69–2.72 Å
Re ×8 at 0.1336 0.4516 0.4730; neighbours 4 Re at 2.67 Å, 5 Te at 2.69–2.74 Å
Re ×8 at 0.4946 0.5508 0.1345; neighbours 4 Re at 2.67 Å, 5 Te at 2.69–2.72 Å
Te ×8 at 0.5679 0.1107 0.7124; neighbours 3 Re at 2.69–2.71 Å
Te ×8 at 0.6999 0.9847 0.3432; neighbours 3 Re at 2.70 Å
Te ×8 at 0.6763 0.6218 0.5707; neighbours 1 Re at 2.74 Å, 2 Te at 2.84–3.01 Å
Te ×8 at 0.0383 0.1283 0.3224; neighbours 1 Re at 2.72 Å, 2 Te at 2.82–2.99 Å
Te ×8 at 0.6881 0.6160 0.1131; neighbours 3 Re at 2.69 Å
Te ×8 at 0.0803 0.2142 0.0583; neighbours 3 Re at 2.69–2.71 Å
Te ×8 at 0.1423 0.7225 0.1150; neighbours 1 Re at 2.72 Å, 2 Te at 2.82–2.84 Å
Te ×4 at 0.0000 0.5000 0.0000; neighbours 4 Te at 2.99–3.01 Å
Volume 200.3 Å³ per formula unit, formation energy -1.20 eV per formula unit

---

### ReTe
Space group P6_3mc (No. 186), 4 atoms in the conventional cell
Cell: a = 3.277 Å, c = 8.755 Å
Re ×2 at 0.3333 0.6667 0.0379; neighbours 4 Te at 2.58–2.62 Å, 6 Re at 3.28 Å
Te ×2 at 0.3333 0.6667 0.3371; neighbours 4 Re at 2.58–2.62 Å, 6 Te at 3.28 Å
Volume 40.7 Å³ per formula unit, formation energy 1.50 eV per formula unit

---

### ReTe2
Space group P-1 (No. 2), 12 atoms in the conventional cell
Cell: a = 7.028 Å, b = 7.136 Å, c = 7.538 Å, α = 64.77 °, β = 76.61 °, γ = 60.92 °
Re ×2 at 0.9888 0.7043 0.4953; neighbours 6 Te at 2.65–2.78 Å, 3 Re at 2.81–3.00 Å
Re ×2 at 0.5754 0.6823 0.4857; neighbours 6 Te at 2.60–2.79 Å, 3 Re at 2.94–3.17 Å
Te ×2 at 0.8710 0.6852 0.1957; neighbours 3 Re at 2.65 Å
Te ×2 at 0.3247 0.7203 0.2345; neighbours 3 Re at 2.60–2.72 Å
Te ×2 at 0.6343 0.8426 0.7207; neighbours 3 Re at 2.67–2.79 Å
Te ×2 at 0.1803 0.8183 0.6902; neighbours 3 Re at 2.76–2.78 Å
Volume 74.7 Å³ per formula unit, formation energy -0.39 eV per formula unit

---

### Th3Re
Space group P6_3/m (No. 176), 8 atoms in the conventional cell
Cell: a = 7.482 Å, c = 4.668 Å
Th ×6 at 0.3702 0.2771 0.7500; neighbours 4 Re at 3.06–4.44 Å, 12 Th at 3.42–4.67 Å
Re ×2 at 0.6667 0.3333 0.2500; neighbours 12 Th at 3.06–4.44 Å
Volume 113.2 Å³ per formula unit, formation energy 0.43 eV per formula unit

---

### Ti5Re24
Space group I-43m (No. 217), 58 atoms in the conventional cell
Cell: a = 9.579 Å
Ti ×2 at 0.0000 0.0000 0.0000; neighbours 12 Re at 2.99 Å, 4 Ti at 3.04 Å
Ti ×8 at 0.8168 0.8168 0.1832; neighbours 15 Re at 2.70–3.21 Å, 1 Ti at 3.04 Å
Re ×24 at 0.8593 0.8593 0.4586; neighbours 11 Re at 2.55–2.89 Å, 2 Ti at 2.70–3.21 Å
Re ×24 at 0.5917 0.5917 0.2159; neighbours 8 Re at 2.48–2.82 Å, 4 Ti at 2.94–3.07 Å
Volume 439.4 Å³ per formula unit, formation energy -5.65 eV per formula unit
Same arrangement of atoms: Mg24Er5, Mg24Tm5, Sc5Re24, Mg24Dy5